## Crystal structures of K2N2SO5 (calculated, machine-learned potential, ±1.5 kcal/mol)

a) Pnma, 137.5 Å³ per formula unit, relative energy 0.0 kcal/mol
   K: 9 O at 2.80–3.07 Å
   S: 3 O at 1.44 Å, 1 N at 1.74 Å
   N: 1 O at 1.28 Å, 1 N at 1.29 Å
   N: 1 N at 1.29 Å, 1 O at 1.31 Å, 1 S at 1.74 Å
   O: 1 S at 1.44 Å, 3 K at 2.81–3.07 Å
   O: 1 N at 1.31 Å, 4 K at 2.80–2.87 Å
   O: 1 S at 1.44 Å, 4 K at 2.94–2.96 Å
   O: 1 N at 1.28 Å, 4 K at 2.81–2.89 Å
b) Pnma, 136.8 Å³ per formula unit, relative energy 0.0 kcal/mol
   K: 9 O at 2.80–3.05 Å
   S: 3 O at 1.44 Å, 1 N at 1.74 Å
   N: 1 N at 1.29 Å, 1 O at 1.30 Å, 1 S at 1.74 Å
   N: 1 O at 1.28 Å, 1 N at 1.29 Å
   O: 1 S at 1.45 Å, 4 K at 2.87–2.92 Å
   O: 1 S at 1.44 Å, 3 K at 2.80–3.05 Å
   O: 1 N at 1.30 Å, 4 K at 2.86–2.89 Å
   O: 1 N at 1.28 Å, 4 K at 2.87 Å

## Crystal structures of K2Na2MgLa2Nb2O10 (±7 meV/atom)

1) P1, 286.1 Å³ per formula unit, relative energy 14 meV/atom; a = 5.804 Å, b = 5.963 Å, c = 8.303 Å, α = 84.8 °, β = 89.5 °, γ = 89.1 °
   K: 8 to 9 O at 2.58–3.48 Å
   Na: 5 O at 2.16–2.62 Å
   La: 7 to 8 O at 2.36–3.33 Å
   Mg: 4 O at 1.95–1.99 Å
   Nb: 5 O at 1.92–2.10 Å
   O: 1 Nb at 1.92–2.10 Å, 0 to 1 Mg at 1.95–1.99 Å, 1 Na at 2.16–2.62 Å, 0 to 4 K at 2.58–3.48 Å, 0 to 2 La at 2.36–3.33 Å
2) P1, 282.0 Å³ per formula unit, relative energy 0 meV/atom; a = 5.677 Å, b = 5.744 Å, c = 8.685 Å, α = 84.7 °, β = 89.3 °, γ = 89.7 °
   K: 8 to 10 O at 2.55–3.51 Å
   Na: 5 O at 2.16–3.03 Å
   La: 8 O at 2.47–2.72 Å
   Mg: 4 O at 2.09–2.18 Å
   Nb: 5 O at 1.83–2.02 Å
   O: 1 Nb at 1.83–2.02 Å, 1 Na at 2.16–3.03 Å, 0 to 4 K at 2.55–3.51 Å, 0 to 1 Mg at 2.09–2.18 Å, 0 to 2 La at 2.47–2.72 Å

## Crystal structures of K2Na2MgPr2Nb2O10 (±3 kcal/mol)

a) P4mm, 288.2 Å³ per formula unit, energy above the lowest 34.5 kcal/mol
   K: 8 O at 2.80–3.08 Å
   Na: 5 O at 2.04–2.84 Å
   Pr: 8 O at 2.46–2.59 Å
   Mg: 4 O at 2.12 Å
   Nb: 5 O at 1.84–1.99 Å
   O: 1 Nb at 1.84–1.99 Å, 1 Na at 2.04–2.84 Å, 0 to 2 Pr at 2.46–2.59 Å, 0 to 4 K at 2.80–3.08 Å, 0 to 1 Mg at 2.12 Å

b) P1, 280.3 Å³ per formula unit, energy above the lowest 18.9 kcal/mol
   K: 8 to 9 O at 2.59–3.54 Å
   Na: 5 O at 2.16–2.67 Å
   Pr: 7 O at 2.31–2.55 Å
   Mg: 4 O at 1.95–1.99 Å
   Nb: 5 O at 1.93–2.08 Å
   O: 1 Nb at 1.93–2.08 Å, 1 Na at 2.16–2.67 Å, 0 to 2 Pr at 2.31–2.55 Å, 0 to 4 K at 2.59–3.54 Å, 0 to 1 Mg at 1.95–1.99 Å

c) Pm, 338.4 Å³ per formula unit, energy above the lowest 0.0 kcal/mol
   K: 7 O at 2.55–3.43 Å
   Na: 4 O at 2.26–2.32 Å
   Pr: 8 O at 2.42–2.53 Å
   Mg: 1 O at 1.98 Å
   Nb: 5 O at 1.80–1.97 Å
   O: 1 Nb at 1.80–1.97 Å, 0 to 1 Na at 2.26–2.32 Å, 0 to 2 Pr at 2.42–2.53 Å, 1 to 3 K at 2.55–3.43 Å, 0 to 1 Mg at 1.98 Å

d) Cm, 288.1 Å³ per formula unit, energy above the lowest 23.4 kcal/mol
   K: 8 O at 2.53–3.46 Å
   Na: 5 O at 2.18–2.51 Å
   Pr: 8 O at 2.38–3.14 Å
   Mg: 3 O at 1.83–1.91 Å
   Nb: 5 O at 1.86–2.31 Å
   O: 1 Nb at 1.86–2.31 Å, 1 Na at 2.18–2.51 Å, 0 to 2 Pr at 2.38–3.14 Å, 0 to 4 K at 2.53–3.46 Å, 0 to 1 Mg at 1.83–1.91 Å

## Crystal structures of K2Na2MgTi2O6 (±7 meV/atom)

a) Pm, 201.5 Å³ per formula unit, energy above the lowest 0 meV/atom
   K: 7 to 8 O at 2.72–3.25 Å
   Na: 5 O at 2.28–2.62 Å
   Mg: 3 O at 1.95–2.03 Å
   Ti: 3 to 5 O at 1.74–2.13 Å
   O: 1 to 2 Ti at 1.74–2.13 Å, 1 to 2 Na at 2.28–2.62 Å, 2 to 4 K at 2.72–3.25 Å, 0 to 1 Mg at 1.95–2.03 Å
b) P1, 212.2 Å³ per formula unit, energy above the lowest 5 meV/atom
   K: 5 to 7 O at 2.59–3.44 Å
   Na: 4 O at 2.23–2.61 Å
   Mg: 4 O at 1.98–2.03 Å
   Ti: 4 to 5 O at 1.76–2.04 Å
   O: 0 to 1 Mg at 1.98–2.03 Å, 1 to 2 Ti at 1.76–2.04 Å, 1 to 2 Na at 2.23–2.61 Å, 1 to 3 K at 2.59–3.44 Å

## Crystal structures of K2NaAl3F12 (±12 kJ/mol)

a) Pnma, 227.5 Å³ per formula unit, relative energy 0.1 kJ/mol; a = 11.126 Å, b = 6.942 Å, c = 11.780 Å
   K: 8 to 11 F at 2.55–3.39 Å
   Na: 9 F at 2.26–2.90 Å
   Al: 6 F at 1.73–1.83 Å
   F: 1 to 2 Al at 1.73–1.83 Å, 1 to 2 K at 2.55–3.39 Å, 0 to 1 Na at 2.26–2.90 Å

b) P2_1/m, 227.8 Å³ per formula unit, relative energy 0.0 kJ/mol; a = 6.867 Å, b = 6.938 Å, c = 9.564 Å, β = 90.1 °
   K: 8 to 10 F at 2.54–3.17 Å
   Na: 9 F at 2.23–2.92 Å
   Al: 6 F at 1.73–1.84 Å
   F: 1 to 2 Al at 1.73–1.84 Å, 0 to 2 K at 2.54–3.17 Å, 0 to 1 Na at 2.23–2.92 Å

## Crystal structures of K2NaMgTiOF5 (±1.7 kcal/mol)

A) P1, 202.1 Å³ per formula unit, relative energy 19.6 kcal/mol; a = 5.417 Å, b = 5.702 Å, c = 7.030 Å, α = 79.6 °, β = 71.7 °, γ = 82.4 °
   K: 1 to 2 O at 2.61–3.01 Å, 4 to 5 F at 2.64–3.32 Å
   Na: 5 F at 2.22–2.46 Å
   Mg: 4 F at 1.96–2.09 Å, 1 O at 2.02 Å
   Ti: 1 O at 1.80 Å, 5 F at 2.02–2.11 Å
   O: 1 Ti at 1.80 Å, 1 Mg at 2.02 Å, 3 K at 2.61–3.01 Å
   F: 0 to 1 Mg at 1.96–2.09 Å, 1 Ti at 2.02–2.11 Å, 1 Na at 2.22–2.46 Å, 1 to 3 K at 2.64–3.32 Å

B) P1, 196.1 Å³ per formula unit, relative energy 0.0 kcal/mol; a = 5.338 Å, b = 6.105 Å, c = 6.868 Å, α = 73.0 °, β = 83.8 °, γ = 66.4 °
   K: 6 F at 2.55–3.34 Å, 1 O at 2.68 Å
   Na: 4 F at 2.23–2.38 Å
   Mg: 3 F at 1.87–1.99 Å, 1 O at 1.93 Å
   Ti: 1 O at 1.79 Å, 3 F at 1.90–2.02 Å
   O: 1 Ti at 1.79 Å, 1 Mg at 1.93 Å, 2 K at 2.68 Å
   F: 0 to 1 Mg at 1.87–1.99 Å, 2 to 3 K at 2.55–3.34 Å, 0 to 1 Na at 2.23–2.38 Å, 0 to 1 Ti at 1.90–2.02 Å

C) P1, 169.5 Å³ per formula unit, relative energy 11.1 kcal/mol; a = 5.796 Å, b = 5.831 Å, c = 5.956 Å, α = 62.0 °, β = 74.7 °, γ = 75.4 °
   K: 5 to 7 F at 2.51–3.37 Å, 1 to 2 O at 2.75–3.15 Å
   Na: 4 F at 2.20–2.40 Å, 1 O at 2.20 Å
   Mg: 4 F at 1.93–2.07 Å, 1 O at 1.95 Å
   Ti: 1 O at 2.02 Å, 5 F at 2.06–2.29 Å
   O: 1 Mg at 1.95 Å, 1 Ti at 2.02 Å, 1 Na at 2.20 Å, 3 K at 2.75–3.15 Å
   F: 0 to 1 Mg at 1.93–2.07 Å, 1 Ti at 2.06–2.29 Å, 0 to 1 Na at 2.20–2.40 Å, 2 to 3 K at 2.51–3.37 Å